Polymorphs of BaMgSi (computed, from a machine-learned potential, ±0.5 kcal/mol)

1) Pnma, 81.7 Å³ per formula unit, energy above the lowest 2.8 kcal/mol
   Ba: 6 Si at 3.35–3.99 Å, 6 Mg at 3.42–3.80 Å, 6 Ba at 3.87–4.76 Å
   Mg: 4 Si at 2.84–3.00 Å, 6 Ba at 3.42–3.80 Å
   Si: 4 Mg at 2.84–3.00 Å, 6 Ba at 3.35–3.99 Å

2) P4/nmm, 83.1 Å³ per formula unit, energy above the lowest 0.0 kcal/mol
   Ba: 5 Si at 3.43–3.55 Å, 4 Mg at 3.51 Å, 8 Ba at 4.12–4.62 Å
   Mg: 4 Si at 2.81 Å, 4 Mg at 3.27 Å, 4 Ba at 3.51 Å
   Si: 4 Mg at 2.81 Å, 5 Ba at 3.43–3.55 Å

* * *

Polymorphs of BaMgTiO3 (±4 kJ/mol)

1) Cm, 109.5 Å³ per formula unit, energy above the lowest 20.1 kJ/mol; a = 9.266 Å, b = 6.160 Å, c = 4.216 Å, β = 114.5 °
   Ba (0.056, 0.000, 0.900): 7 O at 2.66–3.53 Å
   Mg (0.344, 0.000, 0.666): 4 O at 1.97–2.17 Å
   Ti (0.587, 0.000, 0.424): 3 O at 1.82 Å
   O (0.685, 0.264, 0.516): 1 Ti at 1.83 Å, 1 Mg at 1.97 Å, 3 Ba at 2.77–3.53 Å
   O (0.372, 0.000, 0.179): 1 Ti at 1.82 Å, 2 Mg at 2.07–2.17 Å, 1 Ba at 2.66 Å
2) R3, 115.3 Å³ per formula unit, energy above the lowest 0.0 kJ/mol; a = 5.751 Å, c = 12.079 Å
   Ba (0.333, 0.667, 0.610): 6 O at 2.71–3.03 Å
   Mg (0.333, 0.667, 0.341): 3 O at 1.96 Å
   Ti (0.333, 0.667, 0.098): 3 O at 1.82 Å
   O (0.999, 0.383, 0.074): 1 Ti at 1.82 Å, 1 Mg at 1.96 Å, 2 Ba at 2.71–3.03 Å
3) P4mm, 92.7 Å³ per formula unit, energy above the lowest 133.7 kJ/mol; a = 3.841 Å, c = 6.283 Å
   Ba (0.500, 0.500, 0.056): 8 O at 2.86–3.20 Å
   Mg (0.500, 0.500, 0.521): 4 O at 1.95 Å
   Ti (0.000, 0.000, 0.614): 5 O at 1.88–2.14 Å
   O (0.500, 0.000, 0.463): 2 Mg at 1.95 Å, 2 Ti at 2.14 Å, 2 Ba at 3.20 Å
   O (0.000, 0.000, 0.913): 1 Ti at 1.88 Å, 4 Ba at 2.86 Å

* * *

Polymorphs of BaMn2N2 (±7 meV/atom)

1) P-1, 78.7 Å³ per formula unit, energy above the lowest 4 meV/atom
   Ba: 6 N at 2.82–2.92 Å
   Mn: 3 N at 1.86–1.91 Å, 1 Mn at 2.49 Å
   Mn: 3 N at 2.02–2.06 Å, 1 Mn at 2.69 Å
   N: 3 Mn at 1.86–2.04 Å, 3 Ba at 2.82–2.92 Å
   N: 3 Mn at 1.87–2.06 Å, 3 Ba at 2.87 Å

2) P-3m1, 75.9 Å³ per formula unit, energy above the lowest 0 meV/atom
   Ba: 6 N at 2.89 Å
   Mn: 4 N at 2.10–2.17 Å, 3 Mn at 2.62 Å
   N: 4 Mn at 2.10–2.17 Å, 3 Ba at 2.89 Å

* * *

Polymorphs of BaMn2O8 (±1.7 kcal/mol)

A) Fddd, 144.4 Å³ per formula unit, relative energy 17.9 kcal/mol
   Ba: 12 O at 2.68–3.63 Å
   Mn: 6 O at 1.85–1.95 Å, 2 Mn at 2.69 Å
   O: 1 O at 1.31 Å, 1 Mn at 1.95 Å, 1 Ba at 2.85 Å
   O: 2 Mn at 1.85–1.87 Å, 2 Ba at 2.68–3.63 Å
B) Fddd, 179.2 Å³ per formula unit, relative energy 16.0 kcal/mol
   Ba: 12 O at 2.78–3.02 Å
   Mn: 4 O at 1.61 Å
   O: 1 Mn at 1.62 Å, 2 Ba at 2.89–3.02 Å
   O: 1 Mn at 1.61 Å, 1 Ba at 2.78 Å
C) Fddd, 159.8 Å³ per formula unit, relative energy 0.0 kcal/mol
   Ba: 12 O at 2.83–2.92 Å
   Mn: 4 O at 1.60–1.63 Å
   O: 1 Mn at 1.63 Å, 2 Ba at 2.85–2.92 Å
   O: 1 Mn at 1.60 Å, 1 Ba at 2.83 Å

* * *

Polymorphs of BaMn4O8 (±2 kcal/mol)

A) C2/m, 139.6 Å³ per formula unit, relative energy 13.2 kcal/mol
   Ba: 12 O at 2.79–3.33 Å
   Mn: 6 O at 1.85–2.03 Å
   O: 3 Mn at 1.85–2.03 Å, 1 to 2 Ba at 2.79–3.33 Å
B) P-1, 176.0 Å³ per formula unit, relative energy 69.7 kcal/mol
   Ba: 12 O at 2.72–3.57 Å
   Mn: 4 to 5 O at 1.68–2.14 Å
   O: 2 to 3 Mn at 1.68–2.14 Å, 1 to 3 Ba at 2.72–3.57 Å
C) P1, 154.7 Å³ per formula unit, relative energy 0.0 kcal/mol
   Ba: 9 to 10 O at 2.46–3.59 Å
   Mn: 6 O at 1.83–2.68 Å
   O: 2 to 4 Mn at 1.83–2.68 Å, 0 to 2 Ba at 2.46–3.59 Å
D) I4/m, 139.7 Å³ per formula unit, relative energy 13.2 kcal/mol
   Ba: 12 O at 2.80–3.20 Å
   Mn: 6 O at 1.85–2.03 Å
   O: 3 Mn at 1.85–2.03 Å, 1 to 2 Ba at 2.80–3.20 Å

* * *

Polymorphs of BaMnP2O7 (±7 meV/atom)

A) P-1, 143.0 Å³ per formula unit, relative energy 0 meV/atom
   Ba: 11 O at 2.69–3.62 Å
   Mn: 5 O at 2.08–2.23 Å
   P: 4 O at 1.49–1.61 Å
   O: 1 to 2 P at 1.49–1.61 Å, 0 to 2 Mn at 2.08–2.23 Å, 0 to 3 Ba at 2.69–3.62 Å
B) P2_1/c, 152.1 Å³ per formula unit, relative energy 6 meV/atom
   Ba: 9 O at 2.65–3.22 Å
   Mn: 5 O at 2.07–2.20 Å
   P: 4 O at 1.51–1.61 Å
   O: 1 to 2 P at 1.51–1.61 Å, 0 to 2 Ba at 2.65–3.22 Å, 0 to 1 Mn at 2.07–2.20 Å